Crystal structures (calculated, from a machine-learned potential, ±0.7 kcal/mol per atom)

### Pb3Nb4O12F2
Space group Amm2 (No. 38), 168 atoms in the conventional cell
Cell: a = 7.436 Å, b = 17.893 Å, c = 17.892 Å
Nb ×4; neighbours 6 O at 1.80–2.15 Å
Nb ×4; neighbours 5 O at 1.89–2.03 Å, 1 F at 1.99 Å
Nb ×4; neighbours 6 O at 1.77–2.25 Å
Nb ×4; neighbours 5 O at 1.87–2.07 Å, 1 F at 2.04 Å
Nb ×8; neighbours 6 O at 1.90–2.08 Å
Nb ×4; neighbours 6 O at 1.89–2.08 Å
Nb ×4; neighbours 6 O at 1.91–2.04 Å
Pb ×4; neighbours 2 F at 2.48 Å, 6 O at 2.63–2.67 Å
Pb ×4; neighbours 6 O at 2.42–2.85 Å, 2 F at 2.46–2.71 Å
Pb ×4; neighbours 2 F at 2.46 Å, 5 O at 2.51–2.90 Å
Pb ×4; neighbours 6 O at 2.25–2.96 Å, 1 F at 2.81 Å
Pb ×4; neighbours 6 O at 2.41–2.89 Å, 1 F at 2.47 Å
Pb ×4; neighbours 2 F at 2.33–2.58 Å, 5 O at 2.51–2.93 Å
O ×8; neighbours 2 Nb at 1.90–2.11 Å, 2 Pb at 2.51–2.93 Å
O ×8; neighbours 2 Nb at 1.90–2.03 Å, 2 Pb at 2.85–2.89 Å
O ×8; neighbours 2 Nb at 1.89–2.08 Å, 2 Pb at 2.67–2.96 Å
O ×8; neighbours 2 Nb at 1.91–2.07 Å, 2 Pb at 2.67–2.90 Å
O ×8; neighbours 2 Nb at 1.90–2.08 Å, 1 Pb at 2.52 Å
O ×8; neighbours 2 Nb at 1.94–2.03 Å, 1 Pb at 2.53 Å
O ×8; neighbours 2 Nb at 1.89–2.08 Å, 1 Pb at 2.56 Å
O ×8; neighbours 2 Nb at 1.93–2.04 Å, 1 Pb at 2.51 Å
O ×2; neighbours 2 Nb at 2.15 Å, 2 Pb at 2.42 Å
O ×2; neighbours 2 Nb at 1.96 Å, 2 Pb at 2.79 Å
O ×4; neighbours 2 Nb at 1.87–2.25 Å, 2 Pb at 2.63 Å
O ×2; neighbours 2 Nb at 1.92 Å
O ×2; neighbours 2 Nb at 1.93 Å
O ×4; neighbours 2 Nb at 1.92 Å
O ×4; neighbours 2 Nb at 2.05 Å, 2 Pb at 2.51 Å
O ×2; neighbours 2 Nb at 2.04 Å, 2 Pb at 2.55 Å
O ×2; neighbours 2 Nb at 2.04 Å, 2 Pb at 2.51 Å
O ×4; neighbours 1 Nb at 1.80 Å, 1 Pb at 2.25 Å
O ×4; neighbours 1 Nb at 1.77 Å, 1 Pb at 2.41 Å
F ×4; neighbours 4 Pb at 2.46–2.81 Å
F ×2; neighbours 4 Pb at 2.47–2.71 Å
F ×2; neighbours 4 Pb at 2.46–2.58 Å
F ×4; neighbours 1 Nb at 1.99 Å, 1 Pb at 2.47 Å
F ×4; neighbours 1 Nb at 2.04 Å, 1 Pb at 2.33 Å
Volume 297.6 Å³ per formula unit, formation energy -1209 kcal/mol

### Pb2Nb3O8F4
Space group Fmm2 (No. 42), 68 atoms in the conventional cell
Cell: a = 5.480 Å, b = 32.049 Å, c = 5.479 Å
Nb ×8; neighbours 5 O at 1.81–1.97 Å, 1 F at 2.19 Å
Nb ×4; neighbours 6 O at 1.85–2.03 Å
Pb ×8; neighbours 8 F at 2.46–2.79 Å, 4 O at 3.01 Å
O ×16; neighbours 2 Nb at 1.97 Å, 2 Pb at 3.01 Å
O ×8; neighbours 2 Nb at 1.85–2.03 Å
O ×8; neighbours 2 Nb at 1.81–2.02 Å
F ×8; neighbours 1 Nb at 2.19 Å, 4 Pb at 2.77 Å
F ×8; neighbours 4 Pb at 2.46 Å
Volume 240.5 Å³ per formula unit, formation energy -976 kcal/mol

### Pb2Nb3O7F5
Space group P1 (No. 1), 17 atoms in the conventional cell
Cell: a = 3.863 Å, b = 3.962 Å, c = 16.427 Å, α = 96.38 °, β = 96.72 °, γ = 90.20 °
Nb ×1; neighbours 5 O at 1.79–2.14 Å, 1 F at 2.21 Å
Nb ×1; neighbours 3 O at 1.75–2.08 Å, 3 F at 2.01–2.11 Å
Nb ×1; neighbours 6 O at 1.78–2.19 Å
Pb ×1; neighbours 6 F at 2.30–2.87 Å
Pb ×1; neighbours 4 O at 2.53–2.94 Å, 7 F at 2.54–2.96 Å
O ×1; neighbours 2 Nb at 1.79–2.04 Å
O ×1; neighbours 2 Nb at 1.75–2.15 Å
O ×1; neighbours 2 Nb at 1.78–2.19 Å
O ×1; neighbours 2 Nb at 1.82–2.08 Å
O ×1; neighbours 2 Nb at 1.83–2.08 Å
O ×1; neighbours 2 Nb at 1.89–2.14 Å, 2 Pb at 2.72–2.74 Å
O ×1; neighbours 2 Nb at 1.98 Å, 2 Pb at 2.53–2.94 Å
F ×1; neighbours 1 Nb at 2.21 Å, 3 Pb at 2.57–2.96 Å
F ×1; neighbours 1 Nb at 2.11 Å, 2 Pb at 2.82–2.87 Å
F ×1; neighbours 4 Pb at 2.31–2.86 Å
F ×1; neighbours 4 Pb at 2.30–2.70 Å
F ×1; neighbours 2 Nb at 2.01 Å
Volume 248.1 Å³ per formula unit, formation energy -1039 kcal/mol

### NbSeF9
Space group R3 (No. 146), 132 atoms in the conventional cell
Cell: a = 12.680 Å, c = 14.464 Å
Nb ×9; neighbours 6 F at 1.85–1.95 Å
Nb ×3; neighbours 6 F at 1.85–1.95 Å
Se ×9; neighbours 3 F at 1.67 Å
Se ×3; neighbours 3 F at 1.68 Å
F ×9; neighbours 1 Se at 1.67 Å
F ×9; neighbours 1 Nb at 1.95 Å
F ×9; neighbours 1 Nb at 1.94 Å
F ×9; neighbours 1 Nb at 1.85 Å
F ×9; neighbours 1 Nb at 1.95 Å
F ×9; neighbours 1 Nb at 1.85 Å
F ×9; neighbours 1 Nb at 1.85 Å
F ×9; neighbours 1 Se at 1.67 Å
F ×9; neighbours 1 Se at 1.68 Å
F ×9; neighbours 1 Nb at 1.85 Å
F ×9; neighbours 1 Nb at 1.95 Å
F ×9; neighbours 1 Se at 1.68 Å
Volume 167.8 Å³ per formula unit, formation energy -643 kcal/mol

### Nb2SeF14
Space group P2_1/c (No. 14), 68 atoms in the conventional cell
Cell: a = 7.428 Å, b = 17.310 Å, c = 8.659 Å, β = 103.41 °
Nb ×4; neighbours 6 F at 1.83–2.08 Å
Nb ×4; neighbours 6 F at 1.83–2.03 Å
Se ×4; neighbours 3 F at 1.67 Å
F ×4; neighbours 1 Se at 1.67 Å
F ×4; neighbours 1 Se at 1.67 Å
F ×4; neighbours 1 Se at 1.67 Å
F ×4; neighbours 1 Nb at 1.94 Å
F ×4; neighbours 1 Nb at 1.85 Å
F ×4; neighbours 1 Nb at 1.83 Å
F ×4; neighbours 1 Nb at 1.87 Å
F ×4; neighbours 1 Nb at 1.86 Å
F ×4; neighbours 2 Nb at 2.03–2.08 Å
F ×4; neighbours 1 Nb at 1.93 Å
F ×4; neighbours 1 Nb at 1.84 Å
F ×4; neighbours 1 Nb at 1.83 Å
F ×4; neighbours 1 Nb at 1.93 Å
F ×4; neighbours 1 Nb at 1.84 Å
Volume 270.8 Å³ per formula unit, formation energy -1080 kcal/mol

### Nb3VF6
Space group C2 (No. 5), 20 atoms in the conventional cell
Cell: a = 7.834 Å, b = 5.350 Å, c = 7.144 Å, β = 111.34 °
Nb ×2; neighbours 2 F at 2.07 Å, 2 Nb at 2.60 Å
Nb ×4; neighbours 2 F at 2.07 Å, 2 Nb at 2.60–2.63 Å
V ×2; neighbours 6 F at 1.95 Å
F ×4; neighbours 1 V at 1.95 Å, 1 Nb at 2.07 Å
F ×4; neighbours 1 V at 1.96 Å, 1 Nb at 2.07 Å
F ×4; neighbours 1 V at 1.96 Å, 1 Nb at 2.07 Å
Volume 139.4 Å³ per formula unit, formation energy -454 kcal/mol

### NbV3F6
Space group P1 (No. 1), 10 atoms in the conventional cell
Cell: a = 4.993 Å, b = 5.875 Å, c = 5.880 Å, α = 61.63 °, β = 87.31 °, γ = 68.06 °
Nb ×1; neighbours 5 F at 2.07–2.36 Å, 3 V at 2.45–2.63 Å
V ×1; neighbours 5 F at 2.03–2.12 Å, 1 V at 2.41 Å, 1 Nb at 2.49 Å
V ×1; neighbours 4 F at 1.98–2.21 Å, 2 V at 2.41–2.45 Å, 1 Nb at 2.63 Å
V ×1; neighbours 4 F at 2.04–2.35 Å, 1 V at 2.45 Å, 1 Nb at 2.45 Å
F ×1; neighbours 3 V at 2.03–2.16 Å
F ×1; neighbours 3 V at 2.12–2.35 Å, 1 Nb at 2.36 Å
F ×1; neighbours 2 V at 2.09–2.15 Å, 1 Nb at 2.12 Å
F ×1; neighbours 2 V at 2.04–2.10 Å, 1 Nb at 2.07 Å
F ×1; neighbours 1 V at 1.98 Å, 1 Nb at 2.07 Å
F ×1; neighbours 2 V at 2.04–2.09 Å, 1 Nb at 2.13 Å
Volume 139.0 Å³ per formula unit, formation energy -475 kcal/mol

### NbVF6
Space group P-1 (No. 2), 8 atoms in the conventional cell
Cell: a = 5.217 Å, b = 5.277 Å, c = 5.543 Å, α = 63.61 °, β = 63.84 °, γ = 61.55 °
Nb ×1; neighbours 6 F at 1.95–1.99 Å
V ×1; neighbours 6 F at 2.05–2.07 Å
F ×2; neighbours 1 Nb at 1.99 Å, 1 V at 2.05 Å
F ×2; neighbours 1 Nb at 1.99 Å, 1 V at 2.05 Å
F ×2; neighbours 1 Nb at 1.95 Å, 1 V at 2.07 Å
Volume 115.0 Å³ per formula unit, formation energy -562 kcal/mol